## Crystal structures (calculated, ±0.7 kcal/mol per atom)

### Li7VO4F2
Space group P1 (No. 1), 28 atoms in the conventional cell
Cell: a = 5.407 Å, b = 5.813 Å, c = 9.336 Å, α = 74.74 °, β = 89.50 °, γ = 62.60 °
Li ×1 at 0.6088 0.0866 0.8082; neighbours 1 F at 1.79 Å, 2 O at 1.84–1.94 Å
Li ×1 at 0.1620 0.3438 0.2491; neighbours 4 O at 1.89–2.03 Å
Li ×1 at 0.1499 0.3867 0.5989; neighbours 2 F at 1.83–1.93 Å, 2 O at 1.91 Å
Li ×1 at 0.3958 0.6221 0.8747; neighbours 2 F at 1.79–1.94 Å, 2 O at 1.92–1.97 Å
Li ×1 at 0.0626 0.9379 0.6366; neighbours 3 O at 1.94–2.23 Å, 1 F at 1.94 Å
Li ×1 at 0.8392 0.6403 0.0385; neighbours 1 F at 1.88 Å, 3 O at 1.90–1.95 Å
Li ×1 at 0.9977 0.9988 0.3594; neighbours 4 O at 2.02–2.34 Å
Li ×1 at 0.2066 0.3542 0.9431; neighbours 3 O at 1.81–2.11 Å, 1 F at 1.84 Å
Li ×1 at 0.6665 0.3768 0.4512; neighbours 1 F at 1.83 Å, 3 O at 1.94–2.01 Å
Li ×1 at 0.6600 0.3404 0.1217; neighbours 3 O at 1.81–1.88 Å, 1 F at 1.96 Å
Li ×1 at 0.8855 0.6312 0.3740; neighbours 4 O at 1.91–1.99 Å
Li ×1 at 0.8440 0.6454 0.7343; neighbours 2 F at 1.84–1.92 Å, 2 O at 1.90–1.96 Å
Li ×1 at 0.3514 0.6349 0.2447; neighbours 3 O at 1.82–1.93 Å, 1 F at 1.99 Å
Li ×1 at 0.5398 0.9947 0.1726; neighbours 5 O at 2.04–2.41 Å, 1 F at 2.35 Å
V ×1 at 0.9973 0.9994 0.0042; neighbours 4 O at 1.91–2.04 Å, 2 F at 2.21–2.28 Å
V ×1 at 0.5018 0.9835 0.4768; neighbours 4 O at 1.88–2.03 Å, 2 F at 2.16 Å
O ×1 at 0.9716 0.7556 0.1793; neighbours 5 Li at 1.88–2.09 Å, 1 V at 1.91 Å
O ×1 at 0.5813 0.2367 0.9624; neighbours 5 Li at 1.81–2.17 Å, 1 V at 2.00 Å
O ×1 at 0.0820 0.2302 0.4574; neighbours 6 Li at 1.91–2.09 Å, 1 V at 2.03 Å
O ×1 at 0.0383 0.2446 0.0985; neighbours 5 Li at 1.83–2.41 Å, 1 V at 1.95 Å
O ×1 at 0.9851 0.7805 0.8678; neighbours 6 Li at 1.93–2.23 Å, 1 V at 2.04 Å
O ×1 at 0.9112 0.7691 0.5358; neighbours 5 Li at 1.90–2.03 Å, 1 V at 1.97 Å
O ×1 at 0.5469 0.2442 0.3009; neighbours 6 Li at 1.81–2.17 Å, 1 V at 2.02 Å
O ×1 at 0.4854 0.7661 0.3640; neighbours 5 Li at 1.82–2.34 Å, 1 V at 1.88 Å
F ×1 at 0.5329 0.2269 0.6092; neighbours 3 Li at 1.79–1.83 Å, 1 V at 2.17 Å
F ×1 at 0.4639 0.7728 0.6964; neighbours 3 Li at 1.79–1.94 Å, 1 V at 2.16 Å
F ×1 at 0.4567 0.7365 0.0420; neighbours 5 Li at 1.88–2.35 Å, 1 V at 2.21 Å
F ×1 at 0.0756 0.2600 0.7983; neighbours 3 Li at 1.84–1.93 Å, 1 V at 2.28 Å
Volume 124.6 Å³ per formula unit, formation energy −780 kcal/mol

---

### Li7V4O11F
Space group P1 (No. 1), 23 atoms in the conventional cell
Cell: a = 4.874 Å, b = 4.982 Å, c = 9.715 Å, α = 83.96 °, β = 77.59 °, γ = 60.83 °
Li ×1 at 0.6920 0.1483 0.4928; neighbours 5 O at 1.96–2.15 Å, 1 F at 2.18 Å
Li ×1 at 0.5048 0.4907 0.9965; neighbours 6 O at 2.00–2.19 Å
Li ×1 at 0.8382 0.8662 0.9925; neighbours 6 O at 2.05–2.29 Å
Li ×1 at 0.0881 0.8272 0.2498; neighbours 6 O at 1.99–2.12 Å
Li ×1 at 0.0070 0.4929 0.5022; neighbours 5 O at 1.97–2.18 Å, 1 F at 2.06 Å
Li ×1 at 0.1657 0.1483 0.0122; neighbours 6 O at 2.00–2.25 Å
Li ×1 at 0.3034 0.8551 0.5099; neighbours 1 F at 1.95 Å, 5 O at 2.05–2.28 Å
V ×1 at 0.2236 0.4714 0.7612; neighbours 5 O at 1.68–2.04 Å, 1 F at 2.11 Å, 1 V at 2.55 Å
V ×1 at 0.4298 0.1431 0.2507; neighbours 6 O at 1.84–2.05 Å, 1 V at 2.70 Å
V ×1 at 0.5542 0.8879 0.7513; neighbours 5 O at 1.80–2.18 Å, 1 F at 2.20 Å, 1 V at 2.55 Å
V ×1 at 0.7402 0.5233 0.2494; neighbours 6 O at 1.82–2.09 Å, 1 V at 2.70 Å
O ×1 at 0.7647 0.1808 0.1344; neighbours 2 V at 1.85–2.08 Å, 4 Li at 2.00–2.12 Å
O ×1 at 0.5238 0.1722 0.8691; neighbours 2 V at 1.84–1.91 Å, 3 Li at 2.03–2.07 Å
O ×1 at 0.4120 0.4787 0.3606; neighbours 2 V at 1.82–2.03 Å, 4 Li at 2.08–2.28 Å
O ×1 at 0.3161 0.1747 0.6273; neighbours 2 V at 1.86–1.89 Å, 3 Li at 1.96–2.08 Å
O ×1 at 0.9417 0.7973 0.6363; neighbours 2 V at 1.84–2.03 Å, 3 Li at 1.97–2.15 Å
O ×1 at 0.8840 0.5240 0.8717; neighbours 2 V at 1.68–2.18 Å, 3 Li at 2.05–2.24 Å
O ×1 at 0.1144 0.4789 0.1380; neighbours 2 V at 1.83–2.05 Å, 4 Li at 2.04–2.29 Å
O ×1 at 0.0589 0.1812 0.3651; neighbours 2 V at 1.84–2.09 Å, 4 Li at 2.01–2.12 Å
O ×1 at 0.6978 0.8326 0.3674; neighbours 2 V at 1.92 Å, 4 Li at 1.99–2.18 Å
O ×1 at 0.4739 0.8337 0.1314; neighbours 2 V at 1.92 Å, 4 Li at 2.00–2.19 Å
O ×1 at 0.2628 0.7926 0.8579; neighbours 2 V at 1.80–2.04 Å, 3 Li at 2.00–2.25 Å
F ×1 at 0.5866 0.5317 0.6223; neighbours 3 Li at 1.95–2.18 Å, 2 V at 2.11–2.20 Å
Volume 201.2 Å³ per formula unit, formation energy −1341 kcal/mol


## Crystal structure

### LiV4O5F7
Space group P1 (No. 1), 17 atoms in the conventional cell
Cell: a = 5.074 Å, b = 5.376 Å, c = 7.211 Å, α = 86.44 °, β = 89.14 °, γ = 89.99 °
Li ×1 at 0.4901 0.1135 0.7936
V ×1 at 0.0248 0.9496 0.5100
V ×1 at 0.4707 0.5578 0.9784
V ×1 at 0.5537 0.4663 0.4975
V ×1 at 0.9606 0.0258 0.0176
O ×1 at 0.1891 0.6992 0.5522
O ×1 at 0.3053 0.8182 0.9357
O ×1 at 0.5958 0.4813 0.7528
O ×1 at 0.7074 0.1946 0.0567
O ×1 at 0.7997 0.2907 0.4454
F ×1 at 0.1248 0.0013 0.2533
F ×1 at 0.2057 0.2951 0.9424
F ×1 at 0.3063 0.1815 0.5687
F ×1 at 0.3955 0.5010 0.2481
F ×1 at 0.6977 0.7988 0.4441
F ×1 at 0.8020 0.7014 0.0563
F ×1 at 0.8624 0.9975 0.7547
Volume 196.3 Å³ per formula unit, formation energy -1089 kcal/mol